## VOF2 polymorphs (computed, ±0.6 kcal/mol)

A) P1, 49.3 Å³ per formula unit, relative energy 2.4 kcal/mol; a = 5.090 Å, b = 5.101 Å, c = 13.117 Å, α = 90.1 °, β = 90.2 °, γ = 119.7 °
   V: 2 O at 1.62–2.15 Å, 4 F at 1.87–2.07 Å
   O: 2 V at 1.62–2.15 Å
   F: 2 V at 1.87–2.07 Å
B) Imm2, 48.0 Å³ per formula unit, relative energy 6.7 kcal/mol; a = 2.997 Å, b = 8.414 Å, c = 3.809 Å
   V: 2 O at 1.60–2.21 Å, 4 F at 1.95 Å
   O: 2 V at 1.60–2.21 Å
   F: 2 V at 1.95 Å
C) P1, 49.5 Å³ per formula unit, relative energy 2.7 kcal/mol; a = 5.122 Å, b = 5.286 Å, c = 12.506 Å, α = 87.8 °, β = 89.5 °, γ = 61.3 °
   V: 2 O at 1.61–2.17 Å, 4 F at 1.87–2.10 Å
   O: 2 V at 1.61–2.17 Å
   F: 2 V at 1.87–2.10 Å
D) P-1, 49.2 Å³ per formula unit, relative energy 3.9 kcal/mol; a = 5.105 Å, b = 5.285 Å, c = 12.453 Å, α = 87.8 °, β = 89.5 °, γ = 61.5 °
   V: 2 O at 1.62–2.15 Å, 4 F at 1.87–2.08 Å
   O: 2 V at 1.62–2.15 Å
   F: 2 V at 1.87–2.08 Å
E) Cc, 49.8 Å³ per formula unit, relative energy 0.3 kcal/mol; a = 8.840 Å, b = 5.119 Å, c = 13.217 Å, β = 90.1 °
   V: 2 O at 1.60–2.22 Å, 4 F at 1.89–2.07 Å
   O: 2 V at 1.60–2.22 Å
   F: 2 V at 1.89–2.07 Å
F) P3_1, 49.4 Å³ per formula unit, relative energy 0.3 kcal/mol; a = 5.092 Å, c = 13.202 Å
   V: 2 O at 1.61–2.19 Å, 4 F at 1.90–2.06 Å
   O: 2 V at 1.61–2.19 Å
   F: 2 V at 1.90–2.06 Å
G) P1, 49.4 Å³ per formula unit, relative energy 2.5 kcal/mol; a = 5.097 Å, b = 5.110 Å, c = 13.124 Å, α = 90.4 °, β = 90.0 °, γ = 119.9 °
   V: 2 O at 1.62–2.15 Å, 4 F at 1.87–2.09 Å
   O: 2 V at 1.62–2.15 Å
   F: 2 V at 1.87–2.09 Å
H) P2_1/c, 49.5 Å³ per formula unit, relative energy 0.0 kcal/mol; a = 5.263 Å, b = 5.033 Å, c = 7.491 Å, β = 93.6 °
   V: 2 O at 1.60–2.27 Å, 4 F at 1.93 Å
   O: 2 V at 1.60–2.27 Å
   F: 2 V at 1.93 Å

## VOF3 polymorphs (±7 meV/atom)

a) P1, 79.5 Å³ per formula unit, relative energy 75 meV/atom; a = 4.643 Å, b = 4.665 Å, c = 8.133 Å, α = 84.7 °, β = 86.8 °, γ = 65.0 °
   V: 1 O at 1.56 Å, 3 F at 1.72 Å
   O: 1 V at 1.56 Å
   F: 1 V at 1.72 Å

b) Pc, 73.5 Å³ per formula unit, relative energy 70 meV/atom; a = 5.975 Å, b = 5.048 Å, c = 9.752 Å, β = 91.4 °
   V: 1 O at 1.57 Å, 3 F at 1.72 Å
   O: 1 V at 1.57 Å
   F: 1 V at 1.72 Å

c) P2_1/c, 63.9 Å³ per formula unit, relative energy 0 meV/atom; a = 5.506 Å, b = 4.978 Å, c = 9.321 Å, β = 91.3 °
   V: 1 O at 1.56 Å, 5 F at 1.72–2.29 Å
   O: 1 V at 1.56 Å
   F: 1 to 2 V at 1.72–2.29 Å

## VOs polymorphs

1) P-6m2, 27.6 Å³ per formula unit, relative energy 242 meV/atom; a = 2.737 Å, c = 4.254 Å
   V (0.333, 0.667, 0.500): 6 Os at 2.65 Å, 6 V at 2.74 Å
   Os (0.667, 0.333, 0.000): 6 V at 2.65 Å, 6 Os at 2.74 Å
2) Pm-3m, 27.2 Å³ per formula unit, relative energy 0 meV/atom; a = 3.006 Å
   V (0.000, 0.000, 0.000): 8 Os at 2.60 Å, 6 V at 3.01 Å
   Os (0.500, 0.500, 0.500): 8 V at 2.60 Å, 6 Os at 3.01 Å

## VP polymorphs (±1.3 kJ/mol)

1) P6_3/mmc, 26.6 Å³ per formula unit, energy above the lowest 0.0 kJ/mol
   V: 6 P at 2.39 Å, 8 V at 3.12–3.14 Å
   P: 6 V at 2.39 Å

2) P6_3/mmc, 27.9 Å³ per formula unit, energy above the lowest 78.9 kJ/mol
   V: 6 P at 2.42 Å, 12 V at 3.25–3.58 Å
   P: 6 V at 2.42 Å